## Al5O8 polymorphs (computed, machine-learned potential, ±7 meV/atom)

A) Cc, 118.4 Å³ per formula unit, energy above the lowest 0 meV/atom
   Al: 4 to 6 O at 1.79–2.02 Å
   O: 3 to 4 Al at 1.79–2.02 Å

B) R3m, 123.2 Å³ per formula unit, energy above the lowest 98 meV/atom
   Al: 4 to 6 O at 1.82–1.95 Å
   O: 3 to 4 Al at 1.82–1.95 Å

---

## Al6Zr10O polymorphs

a) P-31m, 326.0 Å³ per formula unit, relative energy 12 meV/atom
   Zr: 0 to 1 O at 2.35 Å, 5 to 6 Al at 2.84–3.12 Å, 8 to 10 Zr at 2.81–3.52 Å
   Al: 9 Zr at 2.84–3.12 Å
   O: 6 Zr at 2.35 Å
b) P-3m1, 326.5 Å³ per formula unit, relative energy 0 meV/atom
   Zr: 5 to 6 Al at 2.83–3.35 Å, 8 to 10 Zr at 2.89–4.16 Å, 0 to 1 O at 2.34–2.36 Å
   Al: 9 Zr at 2.83–3.35 Å, 1 Al at 2.77–2.97 Å
   O: 6 Zr at 2.34–2.36 Å